## Crystal structures (computed, ±0.03 eV per atom)

Bi3O4F
Space group P-1 (No. 2), 16 atoms in the conventional cell
Cell: a = 4.208 Å, b = 5.690 Å, c = 11.559 Å, α = 90.19 °, β = 90.06 °, γ = 95.46 °
Bi ×2 at 0.2038 0.7125 0.7507; neighbours 5 O at 2.13–2.80 Å
Bi ×2 at 0.2757 0.7182 0.3990; neighbours 5 O at 2.11–2.79 Å, 1 F at 2.37 Å
Bi ×2 at 0.2758 0.7192 0.1013; neighbours 5 O at 2.12–2.79 Å, 1 F at 2.37 Å
O ×2 at 0.2035 0.9259 0.2507; neighbours 3 Bi at 2.12–2.80 Å
O ×2 at 0.6928 0.5456 0.7504; neighbours 4 Bi at 2.27–2.35 Å
O ×2 at 0.1780 0.4759 0.6075; neighbours 4 Bi at 2.11–2.79 Å
O ×2 at 0.1786 0.4751 0.8928; neighbours 4 Bi at 2.12–2.79 Å
F ×1 at 0.0000 0.0000 0.0000; neighbours 2 Bi at 2.37 Å
F ×1 at 0.0000 0.0000 0.5000; neighbours 2 Bi at 2.37 Å
Volume 137.8 Å³ per formula unit, formation energy -11.00 eV per formula unit

---

Bi4O5F2
Space group P2_1 (No. 4), 44 atoms in the conventional cell
Cell: a = 12.102 Å, b = 5.229 Å, c = 12.105 Å, β = 98.25 °
Bi ×2 at 0.0692 0.7996 0.4149; neighbours 6 O at 2.14–2.59 Å
Bi ×2 at 0.7683 0.7811 0.3944; neighbours 4 O at 2.17–2.26 Å, 1 F at 2.65 Å
Bi ×2 at 0.2419 0.2471 0.2586; neighbours 3 O at 2.09–2.14 Å, 1 F at 2.49 Å
Bi ×2 at 0.9258 0.2984 0.2671; neighbours 6 O at 2.15–2.56 Å
Bi ×2 at 0.6056 0.2590 0.2460; neighbours 4 O at 2.14–2.44 Å, 2 F at 2.34–2.39 Å
Bi ×2 at 0.0853 0.7499 0.1001; neighbours 3 O at 2.08–2.12 Å, 1 F at 2.48 Å
Bi ×2 at 0.7324 0.7730 0.0939; neighbours 4 O at 2.19–2.23 Å, 3 F at 2.71–2.80 Å
Bi ×2 at 0.4319 0.7838 0.0713; neighbours 4 O at 2.22–2.27 Å, 3 F at 2.63–2.74 Å
O ×2 at 0.1073 0.2193 0.3551; neighbours 3 Bi at 2.14–2.38 Å
O ×2 at 0.9180 0.0139 0.4093; neighbours 4 Bi at 2.14–2.59 Å
O ×2 at 0.9192 0.5202 0.4156; neighbours 4 Bi at 2.15–2.34 Å
O ×2 at 0.2209 0.8617 0.2149; neighbours 2 Bi at 2.08 Å
O ×2 at 0.1288 0.3615 0.1205; neighbours 2 Bi at 2.09 Å
O ×2 at 0.7494 0.0222 0.2442; neighbours 4 Bi at 2.14–2.56 Å
O ×2 at 0.7523 0.5301 0.2468; neighbours 4 Bi at 2.20–2.41 Å
O ×2 at 0.9848 0.7211 0.2291; neighbours 3 Bi at 2.12–2.39 Å
O ×2 at 0.5845 0.0281 0.0797; neighbours 4 Bi at 2.22–2.33 Å
O ×2 at 0.5843 0.5289 0.0796; neighbours 4 Bi at 2.19–2.44 Å
F ×2 at 0.6984 0.2497 0.4289; neighbours 2 Bi at 2.34–2.65 Å
F ×2 at 0.5493 0.8325 0.2815; neighbours 2 Bi at 2.39–2.74 Å
F ×2 at 0.3743 0.2564 0.1186; neighbours 3 Bi at 2.49–2.71 Å
F ×2 at 0.7755 0.2751 0.0309; neighbours 4 Bi at 2.48–2.80 Å
Volume 189.5 Å³ per formula unit, formation energy -16.38 eV per formula unit

---

BiOF3
Space group P2_1 (No. 4), 20 atoms in the conventional cell
Cell: a = 4.343 Å, b = 11.610 Å, c = 5.930 Å, β = 94.86 °
Bi ×2 at 0.7118 0.1532 0.2108; neighbours 7 F at 2.11–2.62 Å
Bi ×2 at 0.7052 0.3477 0.7113; neighbours 7 F at 2.12–2.58 Å
O ×2 at 0.3818 0.4904 0.1891; neighbours 1 O at 1.20 Å
O ×2 at 0.3890 0.0098 0.6881; neighbours 1 O at 1.20 Å
F ×2 at 0.1085 0.8246 0.9376; neighbours 2 Bi at 2.19–2.34 Å
F ×2 at 0.1065 0.6779 0.4365; neighbours 2 Bi at 2.19–2.33 Å
F ×2 at 0.4356 0.2745 0.3652; neighbours 2 Bi at 2.11–2.43 Å
F ×2 at 0.2616 0.0624 0.2009; neighbours 3 Bi at 2.22–2.62 Å
F ×2 at 0.4370 0.2242 0.8691; neighbours 2 Bi at 2.12–2.41 Å
F ×2 at 0.2493 0.4358 0.7005; neighbours 3 Bi at 2.22–2.58 Å
Volume 74.5 Å³ per formula unit, formation energy -9.04 eV per formula unit

---

Bi3O4F
Space group C2/m (No. 12), 32 atoms in the conventional cell
Cell: a = 16.585 Å, b = 3.491 Å, c = 9.822 Å, β = 113.91 °
Bi ×4 at 0.9108 0.0000 0.5446; neighbours 3 O at 2.10–2.18 Å, 2 F at 2.49 Å
Bi ×4 at 0.8065 0.5000 0.7454; neighbours 6 O at 2.15–2.62 Å
Bi ×4 at 0.8580 0.0000 0.0881; neighbours 5 O at 2.13–2.56 Å
O ×4 at 0.8904 0.0000 0.7424; neighbours 3 Bi at 2.10–2.24 Å
O ×4 at 0.8899 0.5000 0.9789; neighbours 3 Bi at 2.15–2.22 Å
O ×4 at 0.6756 0.0000 0.5061; neighbours 3 Bi at 2.18–2.60 Å
O ×4 at 0.7461 0.0000 0.8800; neighbours 5 Bi at 2.13–2.62 Å
F ×4 at 0.9770 0.5000 0.3249; neighbours 2 Bi at 2.49 Å
Volume 130.0 Å³ per formula unit, formation energy -10.47 eV per formula unit

---

Bi5O7F
Space group P-1 (No. 2), 26 atoms in the conventional cell
Cell: a = 4.274 Å, b = 8.869 Å, c = 12.192 Å, α = 104.12 °, β = 90.66 °, γ = 94.96 °
Bi ×2 at 0.7161 0.7369 0.7096; neighbours 4 O at 2.11–2.31 Å, 1 F at 2.79 Å
Bi ×2 at 0.1900 0.6662 0.4659; neighbours 5 O at 2.08–2.77 Å
Bi ×2 at 0.6950 0.5872 0.1363; neighbours 4 O at 2.05–2.33 Å
Bi ×2 at 0.7836 0.1280 0.9292; neighbours 4 O at 2.08–2.31 Å, 1 F at 2.30 Å
Bi ×2 at 0.1992 0.0592 0.6446; neighbours 6 O at 2.21–2.83 Å
O ×2 at 0.2059 0.7471 0.6487; neighbours 4 Bi at 2.17–2.78 Å
O ×2 at 0.6958 0.6995 0.5314; neighbours 3 Bi at 2.12–2.28 Å
O ×2 at 0.7313 0.6814 0.3076; neighbours 3 Bi at 2.05–2.77 Å
O ×2 at 0.7821 0.9829 0.7444; neighbours 3 Bi at 2.11–2.32 Å
O ×2 at 0.1914 0.6605 0.1171; neighbours 3 Bi at 2.08–2.33 Å
O ×2 at 0.2096 0.8956 0.4509; neighbours 4 Bi at 2.08–2.83 Å
O ×2 at 0.2834 0.1800 0.8919; neighbours 3 Bi at 2.17–2.29 Å
F ×2 at 0.8797 0.2737 0.1119; neighbours 2 Bi at 2.30–2.79 Å
Volume 223.1 Å³ per formula unit, formation energy -16.59 eV per formula unit

---

Bi3O4F
Space group C2 (No. 5), 32 atoms in the conventional cell
Cell: a = 17.490 Å, b = 5.554 Å, c = 5.726 Å, β = 101.11 °
Bi ×4 at 0.1581 0.2070 0.0375; neighbours 3 O at 2.08–2.14 Å, 1 F at 2.52 Å
Bi ×2 at 0.5000 0.2083 0.0000; neighbours 8 O at 2.20–2.89 Å
Bi ×4 at 0.1581 0.7889 0.5366; neighbours 3 O at 2.08–2.14 Å, 1 F at 2.52 Å
Bi ×2 at 0.5000 0.7867 0.5000; neighbours 8 O at 2.20–2.89 Å
O ×4 at 0.0697 0.4306 0.8649; neighbours 3 Bi at 2.08–2.35 Å
O ×4 at 0.1016 0.0431 0.2978; neighbours 4 Bi at 2.08–2.89 Å
O ×4 at 0.0700 0.5648 0.3648; neighbours 3 Bi at 2.08–2.35 Å
O ×4 at 0.1020 0.9531 0.7977; neighbours 4 Bi at 2.08–2.89 Å
F ×4 at 0.2499 0.7560 0.2489; neighbours 2 Bi at 2.52 Å
Volume 136.5 Å³ per formula unit, formation energy -11.02 eV per formula unit

---

Bi4O5F2
Space group P2_1 (No. 4), 22 atoms in the conventional cell
Cell: a = 5.755 Å, b = 4.327 Å, c = 14.004 Å, β = 90.77 °
Bi ×2 at 0.2186 0.6812 0.0505; neighbours 3 O at 2.07–2.19 Å, 1 F at 2.47 Å
Bi ×2 at 0.2178 0.2466 0.7917; neighbours 4 O at 2.14–2.38 Å, 1 F at 2.55 Å
Bi ×2 at 0.2431 0.8656 0.5387; neighbours 4 O at 2.14–2.83 Å, 1 F at 2.46 Å
Bi ×2 at 0.2200 0.3193 0.2888; neighbours 5 O at 2.10–2.53 Å, 1 F at 2.78 Å
O ×2 at 0.0306 0.4060 0.1495; neighbours 3 Bi at 2.13–2.25 Å
O ×2 at 0.8735 0.3630 0.7445; neighbours 3 Bi at 2.10–2.46 Å
O ×2 at 0.1467 0.3232 0.9567; neighbours 3 Bi at 2.07–2.38 Å
O ×2 at 0.1487 0.8759 0.6862; neighbours 3 Bi at 2.14–2.21 Å
O ×2 at 0.1273 0.2763 0.4648; neighbours 4 Bi at 2.16–2.83 Å
F ×2 at 0.5095 0.3510 0.1321; neighbours 3 Bi at 2.47–2.78 Å
F ×2 at 0.4541 0.2918 0.6166; neighbours 1 Bi at 2.46 Å
Volume 174.3 Å³ per formula unit, formation energy -16.22 eV per formula unit

---

Bi4O5F2
Space group Pnma (No. 62), 44 atoms in the conventional cell
Cell: a = 8.863 Å, b = 8.180 Å, c = 9.221 Å
Bi ×4 at 0.9941 0.2500 0.9353; neighbours 2 O at 2.12 Å, 2 F at 2.18–2.60 Å
Bi ×4 at 0.9562 0.7500 0.4991; neighbours 3 O at 2.13 Å
Bi ×8 at 0.7596 0.0346 0.2867; neighbours 4 O at 2.10–2.89 Å, 1 F at 2.38 Å
O ×8 at 0.9751 0.9389 0.3411; neighbours 3 Bi at 2.12–2.89 Å
O ×8 at 0.8387 0.4416 0.9768; neighbours 2 Bi at 2.10–2.12 Å
O ×4 at 0.8143 0.2500 0.4298; neighbours 3 Bi at 2.14–2.25 Å
F ×4 at 0.9903 0.7500 0.8285; neighbours 1 Bi at 2.18 Å
F ×4 at 0.7776 0.2500 0.7450; neighbours 3 Bi at 2.38–2.60 Å
Volume 167.1 Å³ per formula unit, formation energy -16.34 eV per formula unit

## Crystal structures (±0.03 eV/atom)

PbBiO2F
Space group P3m1 (No. 156), 5 atoms in the conventional cell
Cell: a = 3.952 Å, c = 6.060 Å
Bi ×1; neighbours 4 O at 2.13–2.34 Å, 3 F at 2.65 Å
Pb ×1; neighbours 4 O at 2.36–2.41 Å, 3 F at 2.91 Å
O ×1; neighbours 3 Bi at 2.34 Å, 1 Pb at 2.36 Å
O ×1; neighbours 1 Bi at 2.13 Å, 3 Pb at 2.41 Å
F ×1; neighbours 3 Bi at 2.65 Å, 3 Pb at 2.91 Å
Volume 82.0 Å³ per formula unit, formation energy -1.493 eV/atom

---

Sr2Bi2Ti2OF2
Space group I4/mmm (No. 139), 18 atoms in the conventional cell
Cell: a = 4.107 Å, c = 21.260 Å
Sr ×4; neighbours 4 F at 2.47 Å
Ti ×4; neighbours 2 O at 2.05 Å
Bi ×4
O ×2; neighbours 4 Ti at 2.05 Å
F ×4; neighbours 4 Sr at 2.47 Å
Volume 179.3 Å³ per formula unit, formation energy -2.341 eV/atom